Crystal structures (computed, machine-learned potential, ±0.05 eV/atom)

Li3V3P4O16
Space group C2/c (No. 15), 104 atoms in the conventional cell
Cell: a = 19.017 Å, b = 6.366 Å, c = 10.480 Å, β = 92.16 °
Li ×8 at 0.4348 0.4055 0.4488; neighbours 3 O at 1.86–2.39 Å
Li ×4 at 0.0000 0.4729 0.2500; neighbours 4 O at 1.92–2.28 Å
V ×8 at 0.3441 0.0153 0.2601; neighbours 6 O at 1.93–2.10 Å
V ×4 at 0.2500 0.2500 0.0000; neighbours 6 O at 1.92–2.02 Å
P ×8 at 0.4181 0.8409 0.5073; neighbours 4 O at 1.50–1.56 Å
P ×8 at 0.3003 0.5179 0.2489; neighbours 4 O at 1.51–1.58 Å
O ×8 at 0.4783 0.6934 0.4885; neighbours 1 P at 1.50 Å, 2 Li at 1.86–2.05 Å
O ×8 at 0.4222 0.0418 0.1357; neighbours 1 P at 1.54 Å, 1 Li at 1.92 Å, 1 V at 2.02 Å
O ×8 at 0.4150 0.0051 0.3969; neighbours 1 P at 1.56 Å, 1 V at 1.93 Å, 1 Li at 2.28 Å
O ×8 at 0.3501 0.7094 0.5009; neighbours 1 P at 1.54 Å, 1 V at 1.92 Å
O ×8 at 0.3470 0.3336 0.2862; neighbours 1 P at 1.51 Å, 1 V at 2.05 Å, 1 Li at 2.39 Å
O ×8 at 0.3441 0.7109 0.2260; neighbours 1 P at 1.51 Å, 1 V at 1.97 Å
O ×8 at 0.2532 0.9766 0.3654; neighbours 1 P at 1.56 Å, 2 V at 2.02–2.10 Å
O ×8 at 0.2567 0.0530 0.1477; neighbours 1 P at 1.58 Å, 2 V at 1.99–2.02 Å
Volume 317.0 Å³ per formula unit, formation energy -2.597 eV/atom

Ce3Pt3Bi4
Space group I-43d (No. 220), 40 atoms in the conventional cell
Cell: a = 9.973 Å
Ce ×12 at 0.5000 0.7500 0.8750; neighbours 4 Pt at 3.05 Å, 8 Bi at 3.42–3.48 Å, 8 Ce at 4.66 Å
Bi ×16 at 0.5863 0.5863 0.5863; neighbours 3 Pt at 2.80 Å, 6 Ce at 3.42–3.48 Å, 3 Bi at 3.69 Å
Pt ×12 at 0.0000 0.2500 0.8750; neighbours 4 Bi at 2.80 Å, 4 Ce at 3.05 Å
Volume 247.9 Å³ per formula unit, formation energy -0.996 eV/atom

Pd2Cu2P
Space group Ccc2 (No. 37), 20 atoms in the conventional cell
Cell: a = 6.962 Å, b = 7.102 Å, c = 5.409 Å
Cu ×8 at 0.0469 0.3107 0.6614; neighbours 2 P at 2.30–2.33 Å, 6 Pd at 2.66–2.95 Å, 4 Cu at 2.77–2.96 Å
P ×4 at 0.2500 0.2500 0.9950; neighbours 4 Cu at 2.30–2.33 Å, 4 Pd at 2.33–2.37 Å
Pd ×8 at 0.6971 0.5527 0.3411; neighbours 2 P at 2.33–2.37 Å, 6 Cu at 2.66–2.95 Å, 4 Pd at 2.81–2.90 Å
Volume 66.9 Å³ per formula unit, formation energy -0.312 eV/atom

MgSiO3
Space group Pc (No. 7), 80 atoms in the conventional cell
Cell: a = 18.352 Å, b = 8.762 Å, c = 5.193 Å, β = 95.67 °
Mg ×2 at 0.8135 0.4041 0.4228; neighbours 6 O at 2.00–2.15 Å
Mg ×2 at 0.8145 0.7613 0.4292; neighbours 6 O at 1.99–2.45 Å
Mg ×2 at 0.5629 0.0964 0.8339; neighbours 6 O at 1.99–2.16 Å
Mg ×2 at 0.5652 0.7389 0.8378; neighbours 5 O at 1.99–2.25 Å
Mg ×2 at 0.3129 0.4027 0.1870; neighbours 6 O at 2.00–2.17 Å
Mg ×2 at 0.3109 0.7594 0.1895; neighbours 6 O at 2.01–2.29 Å
Mg ×2 at 0.0604 0.0965 0.2395; neighbours 6 O at 2.00–2.16 Å
Mg ×2 at 0.0588 0.2618 0.7329; neighbours 6 O at 1.99–2.44 Å
Si ×2 at 0.9632 0.5870 0.6397; neighbours 4 O at 1.59–1.67 Å
Si ×2 at 0.9104 0.0869 0.5236; neighbours 4 O at 1.59–1.67 Å
Si ×2 at 0.7110 0.0908 0.1983; neighbours 4 O at 1.59–1.66 Å
Si ×2 at 0.6665 0.4089 0.6884; neighbours 4 O at 1.58–1.66 Å
Si ×2 at 0.4161 0.9108 0.9388; neighbours 4 O at 1.58–1.66 Å
Si ×2 at 0.4620 0.4109 0.8964; neighbours 4 O at 1.59–1.66 Å
Si ×2 at 0.1638 0.4098 0.4734; neighbours 4 O at 1.59–1.66 Å
Si ×2 at 0.2069 0.0907 0.9537; neighbours 4 O at 1.59–1.65 Å
O ×2 at 0.8748 0.5894 0.6105; neighbours 1 Si at 1.62 Å, 3 Mg at 2.04–2.15 Å
O ×2 at 0.0034 0.7335 0.5436; neighbours 1 Si at 1.59 Å, 2 Mg at 1.99–2.03 Å
O ×2 at 0.9890 0.4446 0.4535; neighbours 2 Si at 1.67 Å, 1 Mg at 2.44 Å
O ×2 at 0.9989 0.0897 0.5518; neighbours 1 Si at 1.62 Å, 3 Mg at 2.04–2.16 Å
O ×2 at 0.8846 0.9448 0.7101; neighbours 2 Si at 1.67 Å, 1 Mg at 2.45 Å
O ×2 at 0.8699 0.7666 0.1190; neighbours 1 Si at 1.59 Å, 2 Mg at 1.99–2.03 Å
O ×2 at 0.6232 0.0895 0.1836; neighbours 1 Si at 1.61 Å, 3 Mg at 2.03–2.16 Å
O ×2 at 0.7494 0.2529 0.2212; neighbours 1 Si at 1.59 Å, 2 Mg at 2.00–2.02 Å
O ×2 at 0.7424 0.0289 0.9271; neighbours 2 Si at 1.65–1.66 Å, 1 Mg at 2.26 Å
O ×2 at 0.7544 0.4104 0.7334; neighbours 1 Si at 1.61 Å, 3 Mg at 2.03–2.14 Å
O ×2 at 0.6274 0.2476 0.6816; neighbours 1 Si at 1.58 Å, 2 Mg at 1.99–2.03 Å
O ×2 at 0.6351 0.4715 0.3956; neighbours 2 Si at 1.65–1.66 Å, 1 Mg at 2.25 Å
O ×2 at 0.5043 0.0914 0.4741; neighbours 1 Si at 1.61 Å, 3 Mg at 2.03–2.13 Å
O ×2 at 0.3718 0.7573 0.8876; neighbours 1 Si at 1.58 Å, 2 Mg at 2.00 Å
O ×2 at 0.3887 0.0406 0.7227; neighbours 2 Si at 1.64–1.66 Å, 1 Mg at 2.26 Å
O ×2 at 0.3735 0.4081 0.8738; neighbours 1 Si at 1.62 Å, 3 Mg at 2.04–2.17 Å
O ×2 at 0.5038 0.7397 0.5001; neighbours 1 Si at 1.59 Å, 2 Mg at 1.99–2.04 Å
O ×2 at 0.4893 0.4549 0.6109; neighbours 2 Si at 1.66 Å
O ×2 at 0.2519 0.4116 0.4979; neighbours 1 Si at 1.61 Å, 3 Mg at 2.05–2.16 Å
O ×2 at 0.1243 0.7508 0.9408; neighbours 1 Si at 1.59 Å, 2 Mg at 2.00–2.03 Å
O ×2 at 0.1325 0.4689 0.7463; neighbours 2 Si at 1.65–1.66 Å, 1 Mg at 2.26 Å
O ×2 at 0.1188 0.0914 0.9274; neighbours 1 Si at 1.61 Å, 3 Mg at 2.03–2.15 Å
O ×2 at 0.2490 0.2487 0.9880; neighbours 1 Si at 1.59 Å, 2 Mg at 2.01 Å
O ×2 at 0.2365 0.0311 0.6803; neighbours 2 Si at 1.64 Å, 1 Mg at 2.29 Å
Volume 51.9 Å³ per formula unit, formation energy -3.227 eV/atom